Crystal structures (calculated, ±0.05 eV/atom)

Na2Ca9NdY5HoF41
Space group P1 (No. 1), 59 atoms in the conventional cell
Cell: a = 9.578 Å, b = 10.254 Å, c = 10.281 Å, α = 111.06 °, β = 107.50 °, γ = 108.28 °
Na ×1 at 0.6154 0.9595 0.3667
Na ×1 at 0.0480 0.7327 0.8546
Ca ×1 at 0.9114 0.7922 0.4776
Ca ×1 at 0.8629 0.3241 0.7834
Ca ×1 at 0.7733 0.3831 0.4369
Ca ×1 at 0.6531 0.4094 0.0581
Ca ×1 at 0.5598 0.4773 0.6928
Ca ×1 at 0.4313 0.5031 0.3049
Ca ×1 at 0.3969 0.0615 0.6354
Ca ×1 at 0.2318 0.6476 0.5861
Ca ×1 at 0.0802 0.2067 0.5170
Nd ×1 at 0.1348 0.7106 0.2032
Y ×1 at 0.9841 0.2922 0.1783
Y ×1 at 0.3225 0.1122 0.2669
Y ×1 at 0.8112 0.8291 0.1147
Y ×1 at 0.2009 0.1624 0.9038
Y ×1 at 0.6806 0.8873 0.7085
Ho ×1 at 0.3430 0.5854 0.9492
F ×1 at 0.9895 0.6534 0.5873
F ×1 at 0.8003 0.4814 0.6904
F ×1 at 0.8661 0.6775 0.2192
F ×1 at 0.8691 0.2440 0.5495
F ×1 at 0.6904 0.5319 0.3209
F ×1 at 0.9151 0.4336 0.0591
F ×1 at 0.5283 0.3840 0.4444
F ×1 at 0.6656 0.0632 0.6381
F ×1 at 0.7651 0.3054 0.1906
F ×1 at 0.5934 0.5764 0.9494
F ×1 at 0.8626 0.9460 0.3733
F ×1 at 0.5656 0.1360 0.3136
F ×1 at 0.6509 0.7729 0.4696
F ×1 at 0.8252 0.1166 0.9255
F ×1 at 0.6210 0.3170 0.7956
F ×1 at 0.3955 0.2492 0.1473
F ×1 at 0.4220 0.1604 0.8848
F ×1 at 0.5725 0.8133 0.1079
F ×1 at 0.7221 0.7894 0.8668
F ×1 at 0.3649 0.6628 0.1961
F ×1 at 0.2559 0.8615 0.1077
F ×1 at 0.3409 0.2126 0.5260
F ×1 at 0.4542 0.8907 0.7059
F ×1 at 0.9366 0.9508 0.7285
F ×1 at 0.1514 0.0584 0.6407
F ×1 at 0.4119 0.4284 0.0341
F ×1 at 0.2722 0.7071 0.8284
F ×1 at 0.3745 0.9549 0.3932
F ×1 at 0.4768 0.6294 0.5783
F ×1 at 0.1011 0.5542 0.9411
F ×1 at 0.1464 0.3231 0.0645
F ×1 at 0.3100 0.4609 0.7000
F ×1 at 0.1590 0.7978 0.4667
F ×1 at 0.0901 0.9524 0.2653
F ×1 at 0.1229 0.3029 0.7959
F ×1 at 0.1213 0.0134 0.0078
F ×1 at 0.1909 0.5498 0.3246
F ×1 at 0.9175 0.6907 0.9983
F ×1 at 0.0333 0.3885 0.4356
F ×1 at 0.2079 0.2780 0.3051
F ×1 at 0.8891 0.0800 0.1976
Volume 791.5 Å³ per formula unit, formation energy -4.243 eV/atom

CuHClO
Space group P2_1/c (No. 14), 16 atoms in the conventional cell
Cell: a = 7.734 Å, b = 6.040 Å, c = 5.742 Å, β = 108.21 °
Cu ×4 at 0.5112 0.6190 0.8066
H ×4 at 0.0404 0.7779 0.7539
Cl ×4 at 0.1445 0.9491 0.8139
O ×4 at 0.5856 0.8473 0.6534
Volume 63.7 Å³ per formula unit, formation energy -0.494 eV/atom

Y2Mn3O9
Space group P2_1 (No. 4), 28 atoms in the conventional cell
Cell: a = 6.120 Å, b = 11.327 Å, c = 6.201 Å, β = 116.46 °
Y ×2 at 0.1566 0.2344 0.3222
Y ×2 at 0.5142 0.7704 0.0095
Mn ×2 at 0.8362 0.5074 0.0768
Mn ×2 at 0.5335 0.0032 0.6953
Mn ×2 at 0.6935 0.0069 0.3385
O ×2 at 0.4199 0.0066 0.3582
O ×2 at 0.1770 0.5306 0.3119
O ×2 at 0.5102 0.9823 0.9998
O ×2 at 0.1446 0.8467 0.9077
O ×2 at 0.4478 0.3441 0.3059
O ×2 at 0.1843 0.3712 0.6385
O ×2 at 0.1940 0.1616 0.0163
O ×2 at 0.6125 0.6438 0.3253
O ×2 at 0.1892 0.6328 0.7159
Volume 192.4 Å³ per formula unit, formation energy -2.390 eV/atom

K7NaTe4O32
Space group P1 (No. 1), 44 atoms in the conventional cell
Cell: a = 6.712 Å, b = 8.966 Å, c = 11.719 Å, α = 99.86 °, β = 101.77 °, γ = 92.78 °
K ×1 at 0.7761 0.2959 0.6792
K ×1 at 0.3436 0.7041 0.3016
K ×1 at 0.4848 0.2022 0.3104
K ×1 at 0.6217 0.8137 0.6798
K ×1 at 0.2246 0.5545 0.8645
K ×1 at 0.4385 0.1892 0.8848
K ×1 at 0.7901 0.5304 0.1136
Na ×1 at 0.9541 0.2157 0.2610
Te ×1 at 0.2647 0.0980 0.5565
Te ×1 at 0.8651 0.5721 0.4386
Te ×1 at 0.2532 0.4465 0.5525
Te ×1 at 0.8585 0.9174 0.4339
O ×1 at 0.3090 0.3019 0.6620
O ×1 at 0.8065 0.7147 0.3277
O ×1 at 0.1827 0.2509 0.4460
O ×1 at 0.9317 0.7662 0.5440
O ×1 at 0.3594 0.0112 0.6833
O ×1 at 0.7665 0.4143 0.3165
O ×1 at 0.3527 0.6016 0.6733
O ×1 at 0.7841 0.0235 0.3157
O ×1 at 0.0207 0.8296 0.0445
O ×1 at 0.7363 0.6666 0.8682
O ×1 at 0.3020 0.3247 0.1183
O ×1 at 0.0111 0.1829 0.9774
O ×1 at 0.5155 0.1189 0.5086
O ×1 at 0.6021 0.5839 0.4949
O ×1 at 0.9661 0.4605 0.5656
O ×1 at 0.1515 0.9313 0.4247
O ×1 at 0.6003 0.8980 0.4749
O ×1 at 0.5129 0.4305 0.4921
O ×1 at 0.1492 0.5552 0.4244
O ×1 at 0.9755 0.0807 0.5683
O ×1 at 0.2064 0.8777 0.8554
O ×1 at 0.4570 0.9128 0.1082
O ×1 at 0.5198 0.0234 0.0764
O ×1 at 0.0411 0.9001 0.8017
O ×1 at 0.1062 0.7036 0.0636
O ×1 at 0.6140 0.7055 0.9420
O ×1 at 0.1843 0.3851 0.1898
O ×1 at 0.0332 0.2559 0.8900
O ×1 at 0.8717 0.2349 0.0373
O ×1 at 0.3624 0.4191 0.0518
O ×1 at 0.8169 0.5339 0.8784
O ×1 at 0.8761 0.8609 0.0989
Volume 677.6 Å³ per formula unit, formation energy -0.875 eV/atom